## Crystal structures (calculated, ±0.05 eV/atom)

BaNdEuSbO6
Space group P4_2/nnm (No. 134), 40 atoms in the conventional cell, origin choice 2
Cell: a = 8.464 Å, c = 8.380 Å
Ba ×4 at 0.7500 0.7500 0.7500
Nd ×4 at 0.5000 0.5000 0.5000
Eu ×2 at 0.7500 0.2500 0.2500
Eu ×2 at 0.2500 0.7500 0.2500
Sb ×4 at 0.0000 0.0000 0.0000
O ×16 at 0.7685 0.0010 0.0378
O ×8 at 0.9627 0.0373 0.7695
Volume 150.1 Å³ per formula unit, formation energy -2.942 eV/atom
Same arrangement of atoms: BaSrTbBiO6, KSrPrBiO6, BaEuDySbO6

W2Se17Cl12
Space group P-1 (No. 2), 62 atoms in the conventional cell
Cell: a = 11.350 Å, b = 12.828 Å, c = 13.043 Å, α = 111.69 °, β = 100.61 °, γ = 98.49 °
W ×2 at 0.6868 0.2714 0.4760
W ×2 at 0.8418 0.7186 0.9979
Se ×2 at 0.4878 0.8284 0.9893
Se ×2 at 0.3228 0.9071 0.9553
Se ×2 at 0.3252 0.0271 0.1427
Se ×2 at 0.2604 0.8974 0.2174
Se ×2 at 0.4515 0.8484 0.2620
Se ×2 at 0.3958 0.6541 0.1612
Se ×2 at 0.3927 0.6379 0.9648
Se ×2 at 0.1800 0.6281 0.9332
Se ×2 at 0.1478 0.6028 0.7430
Se ×2 at 0.1095 0.4026 0.6534
Se ×2 at 0.3119 0.3816 0.6584
Se ×2 at 0.2587 0.1923 0.6707
Se ×2 at 0.2429 0.0619 0.4919
Se ×2 at 0.0345 0.0339 0.3977
Se ×2 at 0.0635 0.1066 0.2630
Se ×2 at 0.1204 0.3065 0.3687
Se ×2 at 0.3230 0.3385 0.4645
Cl ×2 at 0.8508 0.4245 0.5076
Cl ×2 at 0.6090 0.3984 0.6162
Cl ×2 at 0.5302 0.1180 0.4475
Cl ×2 at 0.7624 0.1484 0.3367
Cl ×2 at 0.5686 0.3175 0.3426
Cl ×2 at 0.8106 0.2401 0.6183
Cl ×2 at 0.7955 0.8887 0.1127
Cl ×2 at 0.9728 0.7186 0.1525
Cl ×2 at 0.8890 0.5489 0.8846
Cl ×2 at 0.6942 0.6994 0.8418
Cl ×2 at 0.6781 0.6155 0.0439
Cl ×2 at 0.9934 0.8299 0.9608
Volume 842.7 Å³ per formula unit, formation energy -0.403 eV/atom

Rb3Li
Space group Fm-3m (No. 225), 16 atoms in the conventional cell
Cell: a = 10.183 Å
Rb ×8 at 0.7500 0.2500 0.7500
Rb ×4 at 0.0000 0.5000 0.0000
Li ×4 at 0.0000 0.5000 0.5000
Volume 264.0 Å³ per formula unit, formation energy 0.112 eV/atom
Same arrangement of atoms: Re3F

KCrP2S7
Space group C2 (No. 5), 22 atoms in the conventional cell
Cell: a = 8.502 Å, b = 9.555 Å, c = 6.240 Å, β = 97.59 °
K ×2 at 0.5000 0.3962 0.0000
Cr ×2 at 0.5000 0.0006 0.5000
P ×4 at 0.2017 0.1541 0.5805
S ×2 at 0.5000 0.5227 0.5000
S ×4 at 0.3556 0.8277 0.2660
S ×4 at 0.3395 0.0280 0.7864
S ×4 at 0.6827 0.1727 0.6794
Volume 251.3 Å³ per formula unit, formation energy -0.691 eV/atom

MgCu2O2
Space group Cmmm (No. 65), 10 atoms in the conventional cell
Cell: a = 5.317 Å, b = 10.245 Å, c = 2.998 Å
Mg ×2 at 0.5000 0.0000 0.5000
Cu ×4 at 0.7500 0.7500 0.0000
O ×4 at 0.5000 0.8731 0.0000
Volume 81.7 Å³ per formula unit, formation energy -1.418 eV/atom

BaMg6Nb
Space group P4/mmm (No. 123), 8 atoms in the conventional cell
Cell: a = 6.725 Å, c = 4.468 Å
Ba ×1 at 0.0000 0.0000 0.5000
Mg ×2 at 0.0000 0.5000 0.5000
Mg ×4 at 0.7157 0.2843 0.0000
Nb ×1 at 0.5000 0.5000 0.5000
Volume 202.0 Å³ per formula unit, formation energy 0.218 eV/atom
Same arrangement of atoms: SrMg6Nb, KMg6Nb, KMg6Ti

* * *

KBa2SmBi2O9
Space group P1 (No. 1), 15 atoms in the conventional cell
Cell: a = 5.897 Å, b = 6.107 Å, c = 7.794 Å, α = 88.67 °, β = 85.51 °, γ = 62.67 °
K ×1 at 0.9447 0.0082 0.0106
Ba ×1 at 0.6131 0.6554 0.8422
Ba ×1 at 0.3116 0.3352 0.1743
Sm ×1 at 0.9957 0.9842 0.5667
Bi ×1 at 0.6871 0.6505 0.3512
Bi ×1 at 0.3163 0.3310 0.6447
O ×1 at 0.8281 0.4341 0.1299
O ×1 at 0.2112 0.0843 0.7662
O ×1 at 0.0309 0.3417 0.4735
O ×1 at 0.5863 0.1110 0.4563
O ×1 at 0.0790 0.7976 0.2857
O ×1 at 0.6097 0.2270 0.8052
O ×1 at 0.4185 0.6139 0.5384
O ×1 at 0.3227 0.7684 0.1905
O ×1 at 0.0451 0.6573 0.7645
Volume 248.6 Å³ per formula unit, formation energy -2.014 eV/atom

---

SrNdEuSbO6
Space group P-1 (No. 2), 40 atoms in the conventional cell
Cell: a = 8.315 Å, b = 8.338 Å, c = 8.338 Å, α = 90.98 °, β = 90.28 °, γ = 90.27 °
Sr ×2 at 0.7498 0.2755 0.2350
Sr ×2 at 0.2500 0.7349 0.2758
Nd ×1 at 0.5000 0.5000 0.5000
Nd ×1 at 0.0000 0.0000 0.5000
Nd ×1 at 0.0000 0.5000 0.0000
Nd ×1 at 0.5000 0.0000 0.0000
Eu ×2 at 0.2497 0.2353 0.7757
Eu ×2 at 0.7499 0.7761 0.7351
Sb ×1 at 0.0000 0.0000 0.0000
Sb ×1 at 0.5000 0.5000 0.0000
Sb ×1 at 0.5000 0.0000 0.5000
Sb ×1 at 0.0000 0.5000 0.5000
O ×2 at 0.7707 0.0292 0.0592
O ×2 at 0.7293 0.4407 0.9712
O ×2 at 0.7293 0.9408 0.4696
O ×2 at 0.7707 0.5301 0.5590
O ×2 at 0.9558 0.7687 0.9601
O ×2 at 0.0453 0.7311 0.5397
O ×2 at 0.5501 0.7291 0.9569
O ×2 at 0.4493 0.7708 0.5421
O ×2 at 0.9494 0.0422 0.7709
O ×2 at 0.5455 0.0388 0.7312
O ×2 at 0.0499 0.4569 0.7292
O ×2 at 0.4559 0.4594 0.7687
Volume 144.5 Å³ per formula unit, formation energy -2.955 eV/atom

---

Tb2Fe22Ti2H
Space group Cm (No. 8), 54 atoms in the conventional cell
Cell: a = 12.037 Å, b = 4.764 Å, c = 12.033 Å, β = 90.08 °
Tb ×2 at 0.0029 0.0000 0.0030
Tb ×2 at 0.0030 0.5000 0.5029
Ti ×2 at 0.3157 0.0000 0.3167
Ti ×2 at 0.3170 0.5000 0.8160
Fe ×2 at 0.3887 0.0000 0.1100
Fe ×2 at 0.3922 0.5000 0.6071
Fe ×2 at 0.1071 0.0000 0.3923
Fe ×2 at 0.1099 0.5000 0.8886
Fe ×2 at 0.3869 0.5000 0.3874
Fe ×2 at 0.3873 0.0000 0.8868
Fe ×2 at 0.1148 0.5000 0.1154
Fe ×2 at 0.1155 0.0000 0.6149
Fe ×4 at 0.0008 0.7512 0.2504
Fe ×4 at 0.0017 0.2509 0.7491
Fe ×4 at 0.2499 0.7488 0.5014
Fe ×4 at 0.2497 0.2490 0.0011
Fe ×2 at 0.1776 0.5000 0.3218
Fe ×2 at 0.1788 0.0000 0.8213
Fe ×2 at 0.3208 0.5000 0.1783
Fe ×2 at 0.3224 0.0000 0.6781
Fe ×2 at 0.1766 0.0000 0.1773
Fe ×2 at 0.1777 0.5000 0.6771
H ×2 at 0.0011 0.5000 0.0010
Volume 345.0 Å³ per formula unit, formation energy -0.047 eV/atom

---

TlAuO2
Space group R-3m (No. 166), 12 atoms in the conventional cell
Cell: a = 3.423 Å, c = 18.625 Å
Tl ×3 at 0.3333 0.6667 0.1667
Au ×3 at 0.0000 0.0000 0.0000
O ×6 at 0.6667 0.3333 0.2248
Volume 63.0 Å³ per formula unit, formation energy -0.477 eV/atom

---

NdIr2B2
Space group I4_1/amd (No. 141), 40 atoms in the conventional cell, origin choice 2
Cell: a = 6.463 Å, c = 13.905 Å
Nd ×8 at 0.0000 0.5000 0.5000
B ×16 at 0.6405 0.7500 0.4827
Ir ×16 at 0.5000 0.0379 0.4063
Volume 72.6 Å³ per formula unit, formation energy -0.334 eV/atom

---

Cd4As2Cl3
Space group Pa-3 (No. 205), 72 atoms in the conventional cell
Cell: a = 12.366 Å
Cd ×24 at 0.9794 0.2444 0.0215
Cd ×8 at 0.2215 0.2215 0.2215
As ×8 at 0.4445 0.4445 0.4445
As ×8 at 0.1023 0.1023 0.1023
Cl ×24 at 0.1850 0.4246 0.2684
Volume 236.4 Å³ per formula unit, formation energy -0.741 eV/atom